# Relaxed crystal structures (computed, machine-learned potential, ±5 kJ/mol per atom)

### ScInO6
Space group C2/m (No. 12), 32 atoms in the conventional cell
Cell: a = 10.018 Å, b = 7.136 Å, c = 7.139 Å, β = 134.43 °
Sc ×4 at 0.2500 0.7500 0.0000; neighbours 6 O at 2.09–2.11 Å
In ×4 at 0.2500 0.2500 0.5000; neighbours 6 O at 2.16 Å
O ×4 at 0.6920 0.0000 0.7961; neighbours 1 O at 1.46 Å, 2 Sc at 2.11 Å
O ×4 at 0.1674 0.5000 0.5687; neighbours 1 O at 1.46 Å, 2 In at 2.16 Å
O ×8 at 0.5059 0.3976 0.6869; neighbours 1 O at 1.46 Å, 1 Sc at 2.10 Å, 1 In at 2.16 Å
O ×8 at 0.1020 0.3191 0.0980; neighbours 1 O at 1.46 Å, 1 Sc at 2.09 Å, 1 In at 2.17 Å
Volume 91.1 Å³ per formula unit, formation energy -1031 kJ/mol

### WC6N4
Space group P1 (No. 1), 22 atoms in the conventional cell
Cell: a = 3.633 Å, b = 6.372 Å, c = 11.885 Å, α = 101.93 °, β = 90.06 °, γ = 93.55 °
W ×1 at 0.5936 0.5262 0.2622; neighbours 3 C at 1.84–2.20 Å, 3 N at 1.97–2.26 Å
W ×1 at 0.5947 0.6342 0.7021; neighbours 2 N at 1.78–1.99 Å, 4 C at 2.05–2.32 Å
C ×1 at 0.6048 0.3761 0.4839; neighbours 1 N at 1.17 Å, 1 C at 1.40 Å
C ×1 at 0.5470 0.8451 0.8833; neighbours 1 N at 1.36 Å, 2 C at 1.47–1.50 Å, 1 W at 2.30 Å
C ×1 at 0.3122 0.8711 0.5301; neighbours 1 N at 1.17 Å, 1 C at 1.45 Å
C ×1 at 0.1671 0.6268 0.1008; neighbours 2 N at 1.34–1.37 Å, 1 C at 1.46 Å
C ×1 at 0.5759 0.2324 0.2491; neighbours 1 N at 1.29 Å, 1 W at 1.84 Å
C ×1 at 0.6515 0.9490 0.7871; neighbours 1 N at 1.34 Å, 1 C at 1.47 Å, 1 W at 2.05 Å
C ×1 at 0.6171 0.5617 0.4373; neighbours 2 C at 1.40–1.52 Å, 1 W at 2.05 Å
C ×1 at 0.8779 0.7965 0.9475; neighbours 1 N at 1.29 Å, 2 C at 1.44–1.50 Å
C ×1 at 0.6481 0.7618 0.5332; neighbours 1 N at 1.42 Å, 2 C at 1.45–1.52 Å, 1 W at 2.32 Å
C ×1 at 0.8480 0.6797 0.0390; neighbours 1 N at 1.33 Å, 2 C at 1.44–1.46 Å
C ×1 at 0.6146 0.8792 0.3010; neighbours 1 N at 1.18 Å, 1 W at 2.20 Å
C ×1 at 0.6114 0.3361 0.7734; neighbours 1 N at 1.18 Å, 1 W at 2.24 Å
N ×1 at 0.5971 0.2229 0.5244; neighbours 1 C at 1.17 Å
N ×1 at 0.1827 0.8656 0.9075; neighbours 2 C at 1.29–1.36 Å
N ×1 at 0.9922 0.8801 0.5306; neighbours 2 C at 1.17–1.42 Å
N ×1 at 0.5428 0.6228 0.0903; neighbours 2 C at 1.33–1.37 Å, 1 W at 2.26 Å
N ×1 at 0.5960 0.0446 0.2721; neighbours 2 C at 1.18–1.29 Å
N ×1 at 0.6182 0.1548 0.7814; neighbours 2 C at 1.18–1.34 Å
N ×1 at 0.0894 0.5602 0.1984; neighbours 1 C at 1.34 Å, 2 W at 1.97–2.02 Å
N ×1 at 0.1179 0.5730 0.6655; neighbours 2 W at 1.78–1.99 Å
Volume 134.3 Å³ per formula unit, formation energy 870 kJ/mol

### Sr4Ca4Co5Fe3O20
Space group P1 (No. 1), 144 atoms in the conventional cell
Cell: a = 10.691 Å, b = 11.074 Å, c = 17.167 Å, α = 108.80 °, β = 108.07 °, γ = 90.03 °
Sr: neighbours 9 O at 2.41–3.28 Å
Ca: neighbours 8 O at 2.26–3.02 Å
Fe: neighbours 4 O at 1.83–1.91 Å
Co: neighbours 4 to 6 O at 1.79–2.33 Å
O: neighbours 0 to 2 Co at 1.79–2.33 Å, 0 to 4 Ca at 2.26–3.02 Å, 0 to 4 Sr at 2.41–3.28 Å, 0 to 2 Fe at 1.83–1.91 Å
Volume 454.5 Å³ per formula unit, formation energy -7770 kJ/mol

### Cu2H3ClO3
Space group P2_1/c (No. 14), 36 atoms in the conventional cell
Cell: a = 6.125 Å, b = 6.797 Å, c = 10.033 Å, β = 116.84 °
Cu ×4 at 0.0109 0.7359 0.7513; neighbours 4 O at 1.93–1.99 Å, 2 Cl at 2.75–2.82 Å
Cu ×2 at 0.5000 0.5000 0.5000; neighbours 4 O at 1.94–2.00 Å, 2 Cl at 2.77 Å
Cu ×2 at 0.0000 0.5000 0.5000; neighbours 6 O at 1.98–2.34 Å
H ×4 at 0.3013 0.8159 0.5216; neighbours 1 O at 0.97 Å
H ×4 at 0.2654 0.2080 0.5268; neighbours 1 O at 0.98 Å
H ×4 at 0.6770 0.9791 0.7311; neighbours 1 O at 0.97 Å
Cl ×4 at 0.6932 0.5049 0.8085; neighbours 3 Cu at 2.75–2.82 Å
O ×4 at 0.1449 0.4812 0.7231; neighbours 1 H at 0.97 Å, 3 Cu at 1.99–2.01 Å
O ×4 at 0.7818 0.6788 0.5401; neighbours 1 H at 0.98 Å, 3 Cu at 1.98–2.00 Å
O ×4 at 0.7402 0.2918 0.5489; neighbours 1 H at 0.97 Å, 3 Cu at 1.93–2.34 Å
Volume 93.2 Å³ per formula unit, formation energy -867 kJ/mol

### NaCaSb
Space group F-43m (No. 216), 12 atoms in the conventional cell
Cell: a = 7.006 Å
Na ×4 at 0.5000 0.5000 0.5000; neighbours 4 Sb at 3.03 Å, 4 Ca at 3.03 Å
Ca ×4 at 0.7500 0.7500 0.7500; neighbours 4 Na at 3.03 Å, 6 Sb at 3.50 Å
Sb ×4 at 0.2500 0.2500 0.2500; neighbours 4 Na at 3.03 Å, 6 Ca at 3.50 Å
Volume 86.0 Å³ per formula unit, formation energy -174 kJ/mol

### Cs7LiAu5O2
Space group Cm (No. 8), 30 atoms in the conventional cell
Cell: a = 17.392 Å, b = 9.828 Å, c = 5.949 Å, β = 107.45 °
Cs ×4 at 0.1695 0.2863 0.2251; neighbours 1 O at 2.80 Å, 1 Li at 3.15 Å, 6 Au at 3.48–3.81 Å, 4 Cs at 3.80–4.05 Å
Cs ×4 at 0.0075 0.2091 0.5160; neighbours 2 O at 2.94–3.01 Å, 6 Au at 3.50–4.29 Å, 6 Cs at 3.80–4.25 Å, 1 Li at 3.91 Å
Cs ×4 at 0.3335 0.2918 0.8650; neighbours 1 O at 2.92 Å, 7 Au at 3.60–4.23 Å, 6 Cs at 3.71–4.15 Å, 1 Li at 4.26 Å
Cs ×2 at 0.4753 0.0000 0.9676; neighbours 2 O at 2.95 Å, 8 Cs at 3.71–4.25 Å, 5 Au at 3.77–4.50 Å
Li ×2 at 0.1694 0.0000 0.9886; neighbours 3 Au at 2.56–2.73 Å, 6 Cs at 3.15–4.26 Å
Au ×2 at 0.3152 0.0000 0.3287; neighbours 1 Li at 2.73 Å, 1 Au at 2.84 Å, 10 Cs at 3.71–4.29 Å
Au ×2 at 0.2080 0.0000 0.6057; neighbours 1 Li at 2.56 Å, 1 Au at 2.84 Å, 7 Cs at 3.55–4.50 Å
Au ×2 at 0.0166 0.0000 0.0175; neighbours 2 O at 2.02 Å, 1 Li at 2.72 Å, 8 Cs at 3.59–3.81 Å
Au ×2 at 0.1441 0.5000 0.6911; neighbours 10 Cs at 3.61–4.42 Å
Au ×2 at 0.3369 0.5000 0.3666; neighbours 8 Cs at 3.48–3.62 Å
O ×4 at 0.0097 0.2055 0.0125; neighbours 1 Au at 2.02 Å, 5 Cs at 2.80–3.01 Å
Volume 485.1 Å³ per formula unit, formation energy -766 kJ/mol

### Nd2FeRuSi2
Space group P-4m2 (No. 115), 6 atoms in the conventional cell
Cell: a = 4.143 Å, c = 6.753 Å
Nd ×2 at 0.0000 0.5000 0.3208; neighbours 2 Fe at 3.00 Å, 2 Ru at 3.00 Å, 6 Si at 3.09–3.39 Å, 8 Nd at 3.80–4.14 Å
Fe ×1 at 0.5000 0.5000 0.0000; neighbours 4 Si at 2.39 Å, 4 Ru at 2.93 Å, 4 Nd at 3.00 Å
Si ×2 at 0.0000 0.5000 0.8228; neighbours 2 Fe at 2.39 Å, 2 Ru at 2.39 Å, 6 Nd at 3.09–3.39 Å
Ru ×1 at 0.0000 0.0000 0.0000; neighbours 4 Si at 2.39 Å, 4 Fe at 2.93 Å, 4 Nd at 3.00 Å
Volume 115.9 Å³ per formula unit, formation energy -387 kJ/mol

### Hf3Al4C6
Space group R-3m (No. 166), 39 atoms in the conventional cell
Cell: a = 3.308 Å, c = 48.791 Å
Hf ×6 at 0.3333 0.6667 0.0546; neighbours 6 C at 2.32–2.35 Å, 3 Al at 2.98 Å, 9 Hf at 3.28–3.31 Å
Hf ×3 at 0.0000 0.0000 0.0000; neighbours 6 C at 2.33 Å, 12 Hf at 3.28–3.31 Å
Al ×6 at 0.6667 0.3333 0.1016; neighbours 4 C at 1.93–2.12 Å, 3 Al at 2.96 Å, 3 Hf at 2.98 Å
Al ×6 at 0.0000 0.0000 0.1478; neighbours 4 C at 1.94–2.17 Å, 6 Al at 2.65–2.96 Å
C ×6 at 0.6667 0.3333 0.0275; neighbours 6 Hf at 2.32 Å
C ×6 at 0.6667 0.3333 0.1410; neighbours 5 Al at 1.93–2.17 Å
C ×6 at 0.6667 0.3333 0.2508; neighbours 3 Al at 2.12 Å, 3 Hf at 2.35 Å
Volume 154.1 Å³ per formula unit, formation energy -817 kJ/mol